Bond lengths by coordination number (calculated)

- Mg(II)–N: neighbours 6, average length, median 2.29 Å, average length, middle 80% 2.19–2.34 Å, crystals 5, example MgZn2N2
- Ca(II)–N: neighbours 6, average length, median 2.56 Å, average length, middle 80% 2.48–2.73 Å, crystals 16, example CaMg2N2
- Sr(II)–N: neighbours 6, average length, median 2.78 Å, average length, middle 80% 2.62–2.89 Å, crystals 15, example Sr3Ga2N4
- Ba(II)–N: neighbours 6, average length, median 2.93 Å, average length, middle 80% 2.81–3.04 Å, crystals 11, example Ba3Ga3N5